Reactions of solids, 0 K (calculated, from a machine-learned potential)

2 NaBr + SrS -> Na2S + SrBr2
Formation energies (kJ/mol): NaBr -355; SrS -480; Na2S -372; SrBr2 -710.
ΔE = 1×(-372) + 1×(-710) − 2×(-355) − 1×(-480) = 108 ± 13 kJ/mol

3 Cs2Te + 2 NdCl3 -> 6 CsCl + Nd2Te3
Formation energies (kJ/mol): Cs2Te -354.6; NdCl3 -1037.6; CsCl -443.9; Nd2Te3 -831.3.
ΔE = 6×(-443.9) + 1×(-831.3) − 3×(-354.6) − 2×(-1037.6) ≈ -356 ± 50 kJ/mol

3 Li2O + Nd2Se3 -> 3 Li2Se + Nd2O3
Formation energies (kJ/mol): Li2O -601.0; Nd2Se3 -1063.9; Li2Se -420.7; Nd2O3 -1806.6.
ΔE = 3×(-420.7) + 1×(-1806.6) − 3×(-601.0) − 1×(-1063.9) ≈ -202 ± 40 kJ/mol

3 CdBr2 + Lu2O3 -> 3 CdO + 2 LuBr3
Formation energies (kJ/mol): CdBr2 -305.25; Lu2O3 -1917.37; CdO -256.82; LuBr3 -768.22.
ΔE = 3×(-256.82) + 2×(-768.22) − 3×(-305.25) − 1×(-1917.37) ≈ 526 ± 20 kJ/mol

Li2Te + ZnS -> Li2S + ZnTe
Formation energies (kJ/mol): Li2Te -347.7; ZnS -201.9; Li2S -447.1; ZnTe -117.2.
ΔE = 1×(-447.1) + 1×(-117.2) − 1×(-347.7) − 1×(-201.9) ≈ -15 ± 14 kJ/mol

2 GaCl3 + Sc2Te3 -> Ga2Te3 + 2 ScCl3
Formation energies (kJ/mol): GaCl3 -522; Sc2Te3 -690; Ga2Te3 -197; ScCl3 -951.
ΔE = 1×(-197) + 2×(-951) − 2×(-522) − 1×(-690) = -365 ± 40 kJ/mol

3 Na2O + Nd2Se3 -> 3 Na2Se + Nd2O3
Formation energies (kJ/mol): Na2O -414; Nd2Se3 -1064; Na2Se -367; Nd2O3 -1807.
ΔE = 3×(-367) + 1×(-1807) − 3×(-414) − 1×(-1064) = -602 ± 40 kJ/mol

2 Na3N + 3 MgCl2 -> 6 NaCl + Mg3N2
Formation energies (kJ/mol): Na3N 78.9; MgCl2 -643.6; NaCl -412.8; Mg3N2 -437.5.
ΔE = 6×(-412.8) + 1×(-437.5) − 2×(78.9) − 3×(-643.6) ≈ -1141 ± 60 kJ/mol

KCl + RbBr -> KBr + RbCl
Formation energies (kJ/mol): KCl -436.90; RbBr -388.57; KBr -386.95; RbCl -436.05.
ΔE = 1×(-386.95) + 1×(-436.05) − 1×(-436.90) − 1×(-388.57) ≈ 2 ± 3 kJ/mol

Sr3N2 + 2 ScCl3 -> 3 SrCl2 + 2 ScN
Formation energies (kJ/mol): Sr3N2 -285.97; ScCl3 -950.99; SrCl2 -837.44; ScN -412.13.
ΔE = 3×(-837.44) + 2×(-412.13) − 1×(-285.97) − 2×(-950.99) ≈ -1149 ± 40 kJ/mol